## Crystal structures (computed, from a machine-learned potential, ±1.2 kcal/mol per atom)

As24S25
Space group P1 (No. 1), 49 atoms in the conventional cell
Cell: a = 6.047 Å, b = 9.612 Å, c = 21.348 Å, α = 96.00 °, β = 90.20 °, γ = 90.92 °
As ×1 at 0.6768 0.8614 0.1095; neighbours 2 S at 2.23–2.34 Å, 1 As at 2.43 Å
As ×1 at 0.9732 0.5801 0.1942; neighbours 1 S at 2.31 Å, 2 As at 2.45 Å
As ×1 at 0.2185 0.6356 0.2853; neighbours 1 S at 2.30 Å, 2 As at 2.45–2.52 Å
As ×1 at 0.9388 0.6416 0.5114; neighbours 1 S at 2.28 Å, 2 As at 2.49 Å
As ×1 at 0.5029 0.4428 0.4790; neighbours 3 S at 2.12–2.55 Å
As ×1 at 0.1480 0.6932 0.6127; neighbours 2 S at 2.24–2.29 Å, 1 As at 2.50 Å
As ×1 at 0.2497 0.2561 0.2686; neighbours 1 S at 2.28 Å, 3 As at 2.47–2.83 Å
As ×1 at 0.7772 0.6022 0.8909; neighbours 1 S at 2.26 Å, 2 As at 2.46–2.49 Å
As ×1 at 0.7283 0.3578 0.8406; neighbours 1 S at 2.26 Å, 2 As at 2.46–2.49 Å
As ×1 at 0.0096 0.7644 0.0595; neighbours 2 S at 2.26–2.28 Å, 1 As at 2.43 Å
As ×1 at 0.5871 0.0724 0.6618; neighbours 2 S at 2.26 Å, 1 As at 2.52 Å
As ×1 at 0.0585 0.0766 0.3513; neighbours 2 S at 2.09–2.29 Å, 1 As at 2.83 Å
As ×1 at 0.0672 0.2426 0.9791; neighbours 2 S at 2.29 Å, 1 As at 2.52 Å
As ×1 at 0.3136 0.4444 0.2001; neighbours 3 As at 2.46–2.52 Å
As ×1 at 0.7489 0.1431 0.2329; neighbours 2 S at 2.26–2.28 Å, 1 As at 2.51 Å
As ×1 at 0.5824 0.6632 0.7963; neighbours 2 S at 2.24–2.30 Å, 1 As at 2.46 Å
As ×1 at 0.6033 0.2743 0.3314; neighbours 1 S at 2.29 Å, 2 As at 2.51 Å
As ×1 at 0.1226 0.0367 0.5798; neighbours 2 S at 2.26 Å, 1 As at 2.49 Å
As ×1 at 0.6051 0.7673 0.5540; neighbours 2 S at 2.32–2.34 Å, 1 As at 2.49 Å
As ×1 at 0.9521 0.2027 0.6626; neighbours 1 S at 2.23 Å, 2 As at 2.49–2.52 Å
As ×1 at 0.5488 0.1043 0.9233; neighbours 2 S at 2.26–2.30 Å, 1 As at 2.50 Å
As ×1 at 0.1233 0.3452 0.8143; neighbours 1 S at 2.26 Å, 2 As at 2.46–2.54 Å
As ×1 at 0.1816 0.0841 0.7894; neighbours 2 S at 2.25–2.30 Å, 1 As at 2.54 Å
As ×1 at 0.4302 0.1995 0.0311; neighbours 1 S at 2.31 Å, 2 As at 2.50–2.52 Å
S ×1 at 0.4820 0.8340 0.0142; neighbours 1 S at 2.05 Å, 1 As at 2.34 Å
S ×1 at 0.9130 0.3860 0.0591; neighbours 1 S at 2.07 Å, 1 As at 2.29 Å
S ×1 at 0.1970 0.3013 0.4742; neighbours 1 S at 2.10 Å, 1 As at 2.27 Å
S ×1 at 0.0172 0.5082 0.3515; neighbours 1 S at 2.10 Å, 1 As at 2.30 Å
S ×1 at 0.5542 0.0796 0.7675; neighbours 2 As at 2.26–2.30 Å
S ×1 at 0.9616 0.5447 0.6682; neighbours 1 S at 2.09 Å, 1 As at 2.24 Å
S ×1 at 0.3968 0.0818 0.2015; neighbours 2 As at 2.28 Å
S ×1 at 0.9577 0.9979 0.0851; neighbours 2 As at 2.23–2.28 Å
S ×1 at 0.2146 0.7196 0.1433; neighbours 2 As at 2.26–2.31 Å
S ×1 at 0.4581 0.5642 0.5902; neighbours 3 As at 2.29–2.55 Å
S ×1 at 0.8644 0.9984 0.5024; neighbours 1 S at 2.09 Å, 1 As at 2.27 Å
S ×1 at 0.0401 0.8288 0.4602; neighbours 1 S at 2.09 Å, 1 As at 2.28 Å
S ×1 at 0.4219 0.6178 0.4309; neighbours 1 As at 2.12 Å
S ×1 at 0.2251 0.3963 0.9164; neighbours 2 As at 2.26–2.29 Å
S ×1 at 0.2284 0.9989 0.8827; neighbours 2 As at 2.25–2.30 Å
S ×1 at 0.9436 0.7066 0.8128; neighbours 2 As at 2.24–2.26 Å
S ×1 at 0.5999 0.4356 0.7511; neighbours 2 As at 2.26–2.30 Å
S ×1 at 0.3666 0.9846 0.3583; neighbours 1 As at 2.09 Å
S ×1 at 0.7237 0.4817 0.2981; neighbours 1 S at 2.10 Å, 1 As at 2.29 Å
S ×1 at 0.8801 0.9478 0.2693; neighbours 2 As at 2.26–2.29 Å
S ×1 at 0.7240 0.8526 0.6543; neighbours 2 As at 2.27–2.32 Å
S ×1 at 0.8756 0.3737 0.6032; neighbours 1 S at 2.09 Å, 1 As at 2.23 Å
S ×1 at 0.3631 0.1705 0.5308; neighbours 1 S at 2.10 Å, 1 As at 2.26 Å
S ×1 at 0.6067 0.4097 0.0179; neighbours 1 S at 2.07 Å, 1 As at 2.31 Å
S ×1 at 0.6939 0.9017 0.9484; neighbours 1 S at 2.05 Å, 1 As at 2.26 Å
Volume 1233.8 Å³ per formula unit, formation energy 24 kcal/mol

AgDyS2
Space group P4_32_12 (No. 96), 32 atoms in the conventional cell
Cell: a = 7.605 Å, c = 12.329 Å
Dy ×8 at 0.2504 0.4989 0.6277; neighbours 6 S at 2.72–2.75 Å
Ag ×8 at 0.9832 0.2652 0.4307; neighbours 4 S at 2.50–2.91 Å
S ×8 at 0.5201 0.7704 0.0938; neighbours 2 Ag at 2.50–2.78 Å, 3 Dy at 2.72–2.74 Å
S ×8 at 0.9795 0.2301 0.0997; neighbours 2 Ag at 2.50–2.91 Å, 3 Dy at 2.72–2.75 Å
Volume 89.1 Å³ per formula unit, formation energy -143 kcal/mol
Same arrangement of atoms: AgGdS2, AgSmS2

TbGe3
Space group Cmcm (No. 63), 16 atoms in the conventional cell
Cell: a = 4.000 Å, b = 20.806 Å, c = 3.894 Å
Tb ×4 at 0.5000 0.4172 0.2500; neighbours 10 Ge at 2.94–3.22 Å, 6 Tb at 3.89–4.00 Å
Ge ×4 at 0.0000 0.1914 0.2500; neighbours 5 Ge at 2.47–2.79 Å, 2 Tb at 2.98 Å
Ge ×4 at 0.0000 0.3103 0.2500; neighbours 5 Ge at 2.47–2.79 Å, 2 Tb at 2.99 Å
Ge ×4 at 0.5000 0.0387 0.2500; neighbours 2 Ge at 2.53 Å, 6 Tb at 2.94–3.22 Å
Volume 81.0 Å³ per formula unit, formation energy -47 kcal/mol

LaAlO3
Space group C2/m (No. 12), 20 atoms in the conventional cell
Cell: a = 11.452 Å, b = 3.535 Å, c = 7.084 Å, β = 116.84 °
La ×4 at 0.9194 0.0000 0.1616; neighbours 9 O at 2.38–3.20 Å
Al ×4 at 0.8232 0.5000 0.4417; neighbours 5 O at 1.75–1.88 Å
O ×4 at 0.7264 0.0000 0.8314; neighbours 1 Al at 1.75 Å, 3 La at 2.38–2.45 Å
O ×2 at 0.0000 0.5000 0.5000; neighbours 2 Al at 1.88 Å, 4 La at 2.78 Å
O ×4 at 0.8335 0.0000 0.5334; neighbours 3 Al at 1.87 Å, 2 La at 2.68–3.20 Å
O ×2 at 0.0000 0.5000 0.0000; neighbours 4 La at 2.50 Å
Volume 64.0 Å³ per formula unit, formation energy -411 kcal/mol

La4Ga3FeO12
Space group P-1 (No. 2), 20 atoms in the conventional cell
Cell: a = 5.499 Å, b = 5.509 Å, c = 7.775 Å, α = 90.02 °, β = 90.01 °, γ = 90.00 °
La ×2 at 0.5262 0.0064 0.7492; neighbours 12 O at 2.41–3.22 Å
La ×2 at 0.0266 0.4947 0.7494; neighbours 12 O at 2.41–3.21 Å
Ga ×1 at 0.5000 0.5000 0.0000; neighbours 6 O at 1.96–1.99 Å
Ga ×1 at 0.0000 0.0000 0.5000; neighbours 6 O at 1.96–1.98 Å
Ga ×1 at 0.5000 0.5000 0.5000; neighbours 6 O at 1.98 Å
Fe ×1 at 0.0000 0.0000 0.0000; neighbours 6 O at 2.00 Å
O ×2 at 0.5106 0.4288 0.2510; neighbours 2 Ga at 1.98–1.99 Å, 4 La at 2.41–3.12 Å
O ×2 at 0.0104 0.0689 0.2528; neighbours 1 Ga at 1.96 Å, 1 Fe at 2.00 Å, 4 La at 2.41–3.11 Å
O ×2 at 0.2215 0.7178 0.0369; neighbours 1 Ga at 1.97 Å, 1 Fe at 2.00 Å, 4 La at 2.45–3.22 Å
O ×2 at 0.7229 0.7760 0.4619; neighbours 2 Ga at 1.98 Å, 4 La at 2.45–3.19 Å
O ×2 at 0.7767 0.2768 0.5380; neighbours 2 Ga at 1.98 Å, 4 La at 2.46–3.19 Å
O ×2 at 0.2822 0.2228 0.9629; neighbours 1 Ga at 1.96 Å, 1 Fe at 2.00 Å, 4 La at 2.45–3.21 Å
Volume 235.5 Å³ per formula unit, formation energy -1395 kcal/mol

LaAg2Sn
Space group Fm-3m (No. 225), 16 atoms in the conventional cell
Cell: a = 7.119 Å
La ×4 at 0.0000 0.0000 0.0000; neighbours 8 Ag at 3.08 Å, 6 Sn at 3.56 Å, 12 La at 5.03 Å
Ag ×8 at 0.7500 0.7500 0.7500; neighbours 4 Sn at 3.08 Å, 4 La at 3.08 Å, 6 Ag at 3.56 Å
Sn ×4 at 0.5000 0.0000 0.0000; neighbours 8 Ag at 3.08 Å, 6 La at 3.56 Å
Volume 90.2 Å³ per formula unit, formation energy -41 kcal/mol
Same arrangement of atoms: PaCu2Ga, TmRu2Sn, ErRh2Tl, LiLuPt2